Crystal structures (computed, from a machine-learned potential, ±1.2 kcal/mol per atom)

SmAs3
Space group Pm-3m (No. 221), 4 atoms in the conventional cell
Cell: a = 4.337 Å
Sm ×1 at 0.5000 0.5000 0.5000; neighbours 12 As at 3.07 Å, 6 Sm at 4.34 Å
As ×3 at 0.5000 0.0000 0.0000; neighbours 4 Sm at 3.07 Å
Volume 81.6 Å³ per formula unit, formation energy -57 kcal/mol

---

Sm4As3
Space group I-43d (No. 220), 28 atoms in the conventional cell
Cell: a = 8.817 Å
Sm ×16 at 0.6809 0.6809 0.6809; neighbours 6 As at 2.92–3.19 Å, 11 Sm at 3.41–4.19 Å
As ×12 at 0.5000 0.7500 0.3750; neighbours 8 Sm at 2.92–3.19 Å
Volume 171.3 Å³ per formula unit, formation energy -243 kcal/mol
Same arrangement of atoms: Nd4Sb3, La4Pb3, Sc4C3, Pr4Sb3

---

SmAs
Space group Fm-3m (No. 225), 8 atoms in the conventional cell
Cell: a = 5.895 Å
Sm ×4 at 0.0000 0.0000 0.5000; neighbours 6 As at 2.95 Å, 12 Sm at 4.17 Å
As ×4 at 0.0000 0.5000 0.5000; neighbours 6 Sm at 2.95 Å
Volume 51.2 Å³ per formula unit, formation energy -79 kcal/mol
Same arrangement of atoms: SmBi, NpBi, RbB, KP

---

Sn3As
Space group P1 (No. 1), 8 atoms in the conventional cell
Cell: a = 5.899 Å, b = 6.018 Å, c = 6.521 Å, α = 116.86 °, β = 90.03 °, γ = 90.03 °
Sn ×1 at 0.2779 0.3752 0.7581; neighbours 3 As at 2.73–3.18 Å, 3 Sn at 2.98–3.07 Å
Sn ×1 at 0.2375 0.8665 0.7241; neighbours 1 As at 2.86 Å, 5 Sn at 2.98–3.07 Å
Sn ×1 at 0.2418 0.2037 0.2433; neighbours 1 As at 2.72 Å, 4 Sn at 3.00–3.06 Å
Sn ×1 at 0.7807 0.6240 0.2417; neighbours 3 As at 2.73–3.18 Å, 3 Sn at 2.98–3.07 Å
Sn ×1 at 0.7406 0.1330 0.2763; neighbours 1 As at 2.86 Å, 5 Sn at 2.98–3.07 Å
Sn ×1 at 0.7386 0.7968 0.7564; neighbours 1 As at 2.72 Å, 4 Sn at 2.99–3.06 Å
As ×1 at 0.7403 0.3503 0.7665; neighbours 5 Sn at 2.72–3.18 Å
As ×1 at 0.2426 0.6505 0.2336; neighbours 5 Sn at 2.72–3.18 Å
Volume 103.2 Å³ per formula unit, formation energy 1 kcal/mol

---

SnAs3
Space group R32 (No. 155), 12 atoms in the conventional cell
Cell: a = 8.140 Å, c = 4.839 Å
Sn ×3 at 0.0000 0.0000 0.0000; neighbours 6 As at 2.86 Å
As ×9 at 0.3333 0.2001 0.6667; neighbours 2 As at 2.48 Å, 2 Sn at 2.86 Å
Volume 92.5 Å³ per formula unit, formation energy 0 kcal/mol

---

Sn3As4
Space group P-43m (No. 215), 7 atoms in the conventional cell
Cell: a = 5.739 Å
Sn ×3 at 0.5000 0.5000 0.0000; neighbours 4 As at 2.63 Å
As ×4 at 0.7871 0.2129 0.7871; neighbours 3 Sn at 2.63 Å
Volume 189.1 Å³ per formula unit, formation energy -12 kcal/mol
Same arrangement of atoms: C3As4, Ge3As4